# Crystal structure (computed, machine-learned potential, ±0.05 eV per atom)

### Y3H2
Space group P6_3/mmc (No. 194), 10 atoms in the conventional cell
Cell: a = 3.668 Å, c = 17.291 Å
Y ×4 at 0.3333 0.6667 0.9120; neighbours 3 H at 2.19 Å
Y ×2 at 0.6667 0.3333 0.7500; neighbours 2 H at 2.25 Å
H ×4 at 0.6667 0.3333 0.6200; neighbours 4 Y at 2.19–2.25 Å
Volume 100.7 Å³ per formula unit, formation energy -2.29 eV per formula unit